## Relaxed crystal structures (computed, from a machine-learned potential, ±0.05 eV/atom)

Cs3CeF6
Space group Fm-3m (No. 225), 40 atoms in the conventional cell
Cell: a = 10.104 Å
Cs ×4 at 0.0000 0.5000 0.5000
Cs ×8 at 0.7500 0.2500 0.7500
Ce ×4 at 0.0000 0.0000 0.5000
F ×24 at 0.0000 0.5000 0.7750
Volume 257.9 Å³ per formula unit, formation energy -3.444 eV/atom
Same arrangement of atoms: Cs3TlBr6, Rb3PrCl6, K3IrF6, K3CeBr6

CsHgCeSe3
Space group Cmcm (No. 63), 24 atoms in the conventional cell
Cell: a = 4.345 Å, b = 15.681 Å, c = 11.266 Å
Cs ×4 at 0.5000 0.2562 0.7500
Ce ×4 at 0.0000 0.5000 0.5000
Hg ×4 at 0.0000 0.0437 0.7500
Se ×4 at 0.5000 0.0629 0.2500
Se ×8 at 0.0000 0.1259 0.9504
Volume 191.9 Å³ per formula unit, formation energy -1.488 eV/atom

Cs2KCeI6
Space group Fm-3m (No. 225), 40 atoms in the conventional cell
Cell: a = 12.660 Å
Cs ×8 at 0.2500 0.2500 0.7500
K ×4 at 0.0000 0.0000 0.5000
Ce ×4 at 0.5000 0.5000 0.0000
I ×24 at 0.7432 0.0000 0.5000
Volume 507.3 Å³ per formula unit, formation energy -1.697 eV/atom
Same arrangement of atoms: Cs2LiPrBr6, Cs2YInF6, Rb2InAsCl6, Sr2DyUO6

Cs2LiCeI6
Space group Fm-3m (No. 225), 40 atoms in the conventional cell
Cell: a = 11.973 Å
Cs ×8 at 0.7500 0.2500 0.2500
Li ×4 at 0.0000 0.0000 0.5000
Ce ×4 at 0.0000 0.0000 0.0000
I ×24 at 0.7573 0.0000 0.5000
Volume 429.1 Å³ per formula unit, formation energy -1.686 eV/atom
Same arrangement of atoms: K2TlAlI6, Ba2NdWO6, Rb2AuSbBr6, Rb2KAuCl6

Cs2NaCeI6
Space group Fm-3m (No. 225), 40 atoms in the conventional cell
Cell: a = 12.246 Å
Cs ×8 at 0.2500 0.2500 0.2500
Na ×4 at 0.5000 0.5000 0.0000
Ce ×4 at 0.5000 0.0000 0.0000
I ×24 at 0.2514 0.5000 0.0000
Volume 459.1 Å³ per formula unit, formation energy -1.691 eV/atom
Same arrangement of atoms: Rb2AgGaI6, K2NaPrCl6, K2HgInBr6, Rb2HgScI6

CsMg14Ce
Space group Amm2 (No. 38), 32 atoms in the conventional cell
Cell: a = 10.831 Å, b = 6.731 Å, c = 11.269 Å
Cs ×2 at 0.5000 0.5000 0.0885
Ce ×2 at 0.5000 0.5000 0.5942
Mg ×2 at 0.0000 0.5000 0.6946
Mg ×2 at 0.0000 0.5000 0.1982
Mg ×4 at 0.5000 0.2461 0.8401
Mg ×4 at 0.0000 0.2536 0.9348
Mg ×8 at 0.2206 0.2465 0.1110
Mg ×4 at 0.2490 0.5000 0.8481
Mg ×4 at 0.2505 0.5000 0.3676
Volume 410.8 Å³ per formula unit, formation energy 0.145 eV/atom